## Mixtures of solids and their lowest-energy products at 0 K (computed, from a machine-learned potential)

4 Pr2Se3 + 6 Hf -> 3 Hf2Se + Pr3Se4 + 5 PrSe   -1.91 ± 1 eV
GeO2 + PtO2: no products of lower energy found
3 Np2Se5 + 10 Pm -> Np + 5 NpSe + 10 PmSe   -30.47 ± 1.2 eV
Tb2S3 + PbS2 -> PbS + 2 TbS2   -0.23 ± 0.18 eV
EuCl2 + FeCl3 -> EuCl3 + FeCl2   -0.40 ± 0.05 eV
PBr3 + NaBr: no products of lower energy found

Er2Se3 + Al: no products of lower energy found
BeF2 + PF5: no products of lower energy found
PbF2 + HF: no products of lower energy found
5 PuTe2 + 5 Ti = Pu2Te3 + 3 PuTe + Ti5Te4   -3.91 ± 0.8 eV
3 TaCl5 + 5 Dy = 3 Ta + 5 DyCl3   -25.33 ± 0.5 eV
3 RuO2 + 4 Ac = 3 Ru + 2 Ac2O3   -26.94 ± 0.3 eV
CoI2 + ZnI2: no products of lower energy found
3 CuCl2 + 2 Ho = 3 Cu + 2 HoCl3   -13.27 ± 0.2 eV
YbF3 + Au: no products of lower energy found
XeF6 + 3 RuF3 = Xe + 3 RuF5   -5.23 ± 0.4 eV